## Crystal structures (computed, from a machine-learned potential, ±0.05 eV per atom)

Al3Sn
Space group I4/mmm (No. 139), 8 atoms in the conventional cell
Cell: a = 4.195 Å, c = 8.680 Å
Al ×4 at 0.0000 0.5000 0.2500; neighbours 8 Al at 2.97–3.02 Å, 4 Sn at 3.02 Å
Al ×2 at 0.0000 0.0000 0.5000; neighbours 4 Sn at 2.97 Å, 8 Al at 3.02 Å
Sn ×2 at 0.5000 0.5000 0.5000; neighbours 12 Al at 2.97–3.02 Å
Volume 76.4 Å³ per formula unit, formation energy 0.63 eV per formula unit

Sr11Al4Sn3
Space group Fm-3m (No. 225), 144 atoms in the conventional cell
Cell: a = 17.247 Å
Sr ×32 at 0.1288 0.6288 0.1288; neighbours 3 Al at 3.44 Å, 3 Sn at 3.49 Å, 10 Sr at 3.85–4.44 Å
Sr ×48 at 0.1671 0.1671 0.0000; neighbours 2 Al at 3.42 Å, 2 Sn at 3.50 Å, 10 Sr at 4.04–4.21 Å
Sr ×4 at 0.0000 0.0000 0.0000; neighbours 12 Sr at 4.08 Å
Sr ×4 at 0.5000 0.0000 0.0000; neighbours 6 Sn at 3.75 Å, 8 Sr at 3.85 Å
Al ×32 at 0.3057 0.6943 0.1943; neighbours 3 Al at 2.72 Å, 6 Sr at 3.42–3.44 Å
Sn ×24 at 0.2827 0.0000 0.0000; neighbours 9 Sr at 3.49–3.75 Å
Volume 641.3 Å³ per formula unit, formation energy −8.30 eV per formula unit

Al6SnTe10
Space group P3_121 (No. 152), 102 atoms in the conventional cell
Cell: a = 14.455 Å, c = 17.680 Å
Al ×6 at 0.9896 0.9162 0.4191; neighbours 4 Te at 2.59–2.65 Å
Al ×6 at 0.1426 0.9228 0.0963; neighbours 4 Te at 2.61–2.65 Å
Al ×6 at 0.2565 0.8113 0.5744; neighbours 4 Te at 2.56–2.68 Å
Al ×6 at 0.1159 0.5227 0.4333; neighbours 4 Te at 2.61–2.66 Å
Al ×6 at 0.2531 0.6772 0.7500; neighbours 4 Te at 2.55–2.69 Å
Al ×6 at 0.2535 0.6583 0.2482; neighbours 4 Te at 2.58–2.65 Å
Sn ×6 at 0.0841 0.7387 0.3421; neighbours 6 Te at 3.08–3.38 Å
Te ×3 at 0.1574 0.0000 0.3333; neighbours 2 Al at 2.59 Å, 2 Sn at 3.38 Å
Te ×6 at 0.0336 0.8981 0.5623; neighbours 3 Al at 2.64 Å
Te ×3 at 0.2490 0.2490 0.5000; neighbours 2 Al at 2.62 Å, 2 Sn at 3.37 Å
Te ×6 at 0.1443 0.8667 0.9563; neighbours 2 Al at 2.59–2.61 Å, 1 Sn at 3.25 Å
Te ×6 at 0.0841 0.6623 0.5054; neighbours 2 Al at 2.61–2.64 Å, 1 Sn at 3.09 Å
Te ×6 at 0.0595 0.5231 0.2925; neighbours 2 Al at 2.61 Å, 1 Sn at 3.08 Å
Te ×6 at 0.2113 0.8226 0.7128; neighbours 2 Al at 2.55 Å
Te ×6 at 0.3310 0.9991 0.5040; neighbours 3 Al at 2.65–2.68 Å
Te ×6 at 0.1965 0.6314 0.8943; neighbours 3 Al at 2.64–2.66 Å
Te ×6 at 0.2322 0.6971 0.1047; neighbours 3 Al at 2.62–2.69 Å
Te ×6 at 0.1701 0.5108 0.6626; neighbours 2 Al at 2.58 Å, 1 Sn at 3.26 Å
Volume 533.2 Å³ per formula unit, formation energy −9.27 eV per formula unit

V12AlSn3
Space group Pmmm (No. 47), 16 atoms in the conventional cell
Cell: a = 4.926 Å, b = 4.931 Å, c = 9.827 Å
Al ×1 at 0.5000 0.5000 0.5000; neighbours 12 V at 2.67–2.73 Å
V ×2 at 0.0000 0.5000 0.6193; neighbours 10 V at 2.34–3.03 Å, 2 Al at 2.73 Å, 2 Sn at 2.78 Å
V ×2 at 0.0000 0.5000 0.1261; neighbours 10 V at 2.48–3.03 Å, 4 Sn at 2.75 Å
V ×4 at 0.5000 0.7454 0.2578; neighbours 10 V at 2.42–3.09 Å, 1 Al at 2.67 Å, 3 Sn at 2.77–2.81 Å
V ×2 at 0.2650 0.0000 0.5000; neighbours 10 V at 2.32–3.03 Å, 2 Al at 2.72 Å, 2 Sn at 2.77 Å
V ×2 at 0.2475 0.0000 0.0000; neighbours 10 V at 2.44–3.09 Å, 4 Sn at 2.75 Å
Sn ×1 at 0.5000 0.5000 0.0000; neighbours 12 V at 2.76–2.81 Å
Sn ×2 at 0.0000 0.0000 0.2511; neighbours 12 V at 2.75–2.78 Å
Volume 238.7 Å³ per formula unit, formation energy −2.60 eV per formula unit